Crystal structures (calculated, ±0.05 eV/atom)

### NaBiTi2O6
Space group C2/m (No. 12), 20 atoms in the conventional cell
Cell: a = 10.766 Å, b = 5.413 Å, c = 5.571 Å, β = 111.97 °
Na ×2; neighbours 4 O at 2.32 Å
Ti ×4; neighbours 5 O at 1.72–1.97 Å
Bi ×2; neighbours 6 O at 2.31–2.35 Å
O ×4; neighbours 1 Ti at 1.72 Å, 1 Bi at 2.31 Å
O ×8; neighbours 2 Ti at 1.95–1.97 Å, 1 Na at 2.32 Å, 1 Bi at 2.35 Å
Volume 150.5 Å³ per formula unit, formation energy -2.507 eV/atom

### MnH26B10O8
Space group C2/c (No. 15), 180 atoms in the conventional cell
Cell: a = 12.743 Å, b = 6.429 Å, c = 18.772 Å, β = 103.91 °
Mn ×4; neighbours 6 O at 2.12–2.25 Å
B ×8; neighbours 1 H at 1.19 Å, 4 B at 1.69 Å
B ×8; neighbours 1 H at 1.19 Å, 5 B at 1.69–1.84 Å
B ×8; neighbours 1 H at 1.20 Å, 5 B at 1.70–1.84 Å
B ×8; neighbours 1 H at 1.19 Å, 5 B at 1.69–1.83 Å
B ×8; neighbours 1 H at 1.20 Å, 5 B at 1.69–1.83 Å
H ×8; neighbours 1 O at 0.97 Å
H ×8; neighbours 1 O at 0.98 Å
H ×8; neighbours 1 O at 0.97 Å
H ×8; neighbours 1 O at 0.98 Å
H ×8; neighbours 1 O at 0.97 Å
H ×8; neighbours 1 O at 0.97 Å
H ×8; neighbours 1 O at 0.97 Å
H ×8; neighbours 1 O at 0.97 Å
H ×8; neighbours 1 B at 1.19 Å
H ×8; neighbours 1 B at 1.19 Å
H ×8; neighbours 1 B at 1.20 Å
H ×8; neighbours 1 B at 1.19 Å
H ×8; neighbours 1 B at 1.20 Å
O ×8; neighbours 2 H at 0.97–0.98 Å, 1 Mn at 2.12 Å
O ×8; neighbours 2 H at 0.97 Å, 1 Mn at 2.18 Å
O ×8; neighbours 2 H at 0.97 Å, 1 Mn at 2.25 Å
O ×8; neighbours 2 H at 0.97 Å
Volume 373.2 Å³ per formula unit, formation energy -0.662 eV/atom

### CsMgO3
Space group Pm-3m (No. 221), 5 atoms in the conventional cell
Cell: a = 4.277 Å
Cs ×1; neighbours 12 O at 3.02 Å
Mg ×1; neighbours 6 O at 2.14 Å
O ×3; neighbours 2 Mg at 2.14 Å, 4 Cs at 3.02 Å
Volume 78.2 Å³ per formula unit, formation energy -1.099 eV/atom
Same arrangement of atoms: NaZnO3, BaScO3, CsCaH3, CsPbF3